Crystal structures (calculated, machine-learned potential, ±0.03 eV/atom)

Ru3C9Se2O9
Space group P-1 (No. 2), 46 atoms in the conventional cell
Cell: a = 6.670 Å, b = 9.342 Å, c = 13.376 Å, α = 82.08 °, β = 84.37 °, γ = 70.89 °
Ru ×2 at 0.5826 0.7002 0.6578; neighbours 3 C at 1.91 Å, 2 Se at 2.51 Å
Ru ×2 at 0.6745 0.7678 0.8428; neighbours 3 C at 1.89–1.93 Å, 2 Se at 2.48 Å
Ru ×2 at 0.7020 0.3991 0.7530; neighbours 3 C at 1.89–1.94 Å, 2 Se at 2.48–2.50 Å
C ×2 at 0.6869 0.5930 0.5419; neighbours 1 O at 1.14 Å, 1 Ru at 1.91 Å
C ×2 at 0.6327 0.8908 0.6159; neighbours 1 O at 1.14 Å, 1 Ru at 1.92 Å
C ×2 at 0.2969 0.7791 0.6161; neighbours 1 O at 1.14 Å, 1 Ru at 1.91 Å
C ×2 at 0.8638 0.8877 0.8168; neighbours 1 O at 1.14 Å, 1 Ru at 1.92 Å
C ×2 at 0.7659 0.6839 0.9735; neighbours 1 O at 1.14 Å, 1 Ru at 1.89 Å
C ×2 at 0.4403 0.9356 0.8867; neighbours 1 O at 1.14 Å, 1 Ru at 1.93 Å
C ×2 at 0.4898 0.3075 0.7348; neighbours 1 O at 1.14 Å, 1 Ru at 1.93 Å
C ×2 at 0.9080 0.2694 0.6644; neighbours 1 O at 1.14 Å, 1 Ru at 1.94 Å
C ×2 at 0.7931 0.2765 0.8751; neighbours 1 O at 1.14 Å, 1 Ru at 1.89 Å
Se ×2 at 0.4365 0.6170 0.8281; neighbours 3 Ru at 2.48–2.51 Å
Se ×2 at 0.9248 0.5703 0.7428; neighbours 3 Ru at 2.49–2.51 Å
O ×2 at 0.7515 0.5335 0.4707; neighbours 1 C at 1.14 Å
O ×2 at 0.6594 0.0041 0.5856; neighbours 1 C at 1.14 Å
O ×2 at 0.1271 0.8268 0.5909; neighbours 1 C at 1.14 Å
O ×2 at 0.9790 0.9564 0.8019; neighbours 1 C at 1.14 Å
O ×2 at 0.8183 0.6298 0.0525; neighbours 1 C at 1.14 Å
O ×2 at 0.3065 0.0357 0.9150; neighbours 1 C at 1.14 Å
O ×2 at 0.3710 0.2467 0.7255; neighbours 1 C at 1.14 Å
O ×2 at 0.0303 0.1931 0.6128; neighbours 1 C at 1.14 Å
O ×2 at 0.8409 0.2074 0.9513; neighbours 1 C at 1.14 Å
Volume 389.4 Å³ per formula unit, formation energy -0.731 eV/atom

---

Ru4C11Te2O11
Space group Pccn (No. 56), 112 atoms in the conventional cell
Cell: a = 6.812 Å, b = 16.101 Å, c = 17.846 Å
Te ×8 at 0.9972 0.7915 0.7336; neighbours 4 Ru at 2.70–2.74 Å
Ru ×8 at 0.1748 0.1694 0.8513; neighbours 3 C at 1.88–2.04 Å, 2 Te at 2.74 Å, 2 Ru at 2.79–2.91 Å
Ru ×8 at 0.6727 0.8339 0.8118; neighbours 3 C at 1.91 Å, 2 Te at 2.70 Å, 2 Ru at 2.90 Å
C ×8 at 0.5645 0.3650 0.8943; neighbours 1 O at 1.14 Å, 1 Ru at 1.88 Å
C ×8 at 0.0797 0.4347 0.2316; neighbours 1 O at 1.15 Å, 1 Ru at 1.91 Å
C ×8 at 0.2022 0.4225 0.8971; neighbours 1 O at 1.14 Å, 1 Ru at 1.89 Å
C ×8 at 0.1579 0.3862 0.6171; neighbours 1 O at 1.14 Å, 1 Ru at 1.91 Å
C ×8 at 0.4711 0.6728 0.3861; neighbours 1 O at 1.14 Å, 1 Ru at 1.91 Å
C ×4 at 0.7500 0.7500 0.0656; neighbours 1 O at 1.17 Å, 2 Ru at 2.04 Å
O ×8 at 0.1286 0.4780 0.9256; neighbours 1 C at 1.14 Å
O ×4 at 0.2500 0.2500 0.5002; neighbours 1 C at 1.17 Å
O ×8 at 0.4415 0.4191 0.0751; neighbours 1 C at 1.14 Å
O ×8 at 0.2898 0.8866 0.5804; neighbours 1 C at 1.14 Å
O ×8 at 0.6482 0.3262 0.5693; neighbours 1 C at 1.14 Å
O ×8 at 0.4797 0.0005 0.2462; neighbours 1 C at 1.15 Å
Volume 489.3 Å³ per formula unit, formation energy -0.691 eV/atom

---

CSO
Space group R3m (No. 160), 9 atoms in the conventional cell
Cell: a = 6.056 Å, c = 5.811 Å
C ×3 at 0.0000 0.0000 0.7999; neighbours 1 O at 1.16 Å, 1 S at 1.56 Å
S ×3 at 0.0000 0.0000 0.5312; neighbours 1 C at 1.56 Å
O ×3 at 0.0000 0.0000 0.9991; neighbours 1 C at 1.16 Å
Volume 61.5 Å³ per formula unit, formation energy -0.585 eV/atom

---

C3S7O
Space group P-1 (No. 2), 22 atoms in the conventional cell
Cell: a = 4.125 Å, b = 8.862 Å, c = 11.890 Å, α = 103.19 °, β = 96.75 °, γ = 91.42 °
C ×2 at 0.3131 0.6386 0.2084; neighbours 1 C at 1.36 Å, 2 S at 1.74–1.76 Å
C ×2 at 0.3577 0.7140 0.3224; neighbours 1 C at 1.36 Å, 2 S at 1.74–1.76 Å
C ×2 at 0.6749 0.4589 0.3137; neighbours 1 O at 1.21 Å, 2 S at 1.77 Å
S ×2 at 0.1703 0.8846 0.3841; neighbours 1 C at 1.76 Å, 1 S at 2.05 Å
S ×2 at 0.4206 0.0596 0.3377; neighbours 2 S at 2.05 Å
S ×2 at 0.1628 0.0718 0.1809; neighbours 2 S at 2.06 Å
S ×2 at 0.3189 0.8831 0.0676; neighbours 2 S at 2.05 Å
S ×2 at 0.0645 0.6962 0.0963; neighbours 1 C at 1.76 Å, 1 S at 2.05 Å
S ×2 at 0.4942 0.4616 0.1709; neighbours 2 C at 1.74–1.78 Å
S ×2 at 0.5941 0.6267 0.4184; neighbours 2 C at 1.74–1.77 Å
O ×2 at 0.8395 0.3567 0.3366; neighbours 1 C at 1.21 Å
Volume 209.8 Å³ per formula unit, formation energy -0.002 eV/atom

---

C3S4O
Space group P2_1/c (No. 14), 64 atoms in the conventional cell
Cell: a = 15.325 Å, b = 9.616 Å, c = 7.755 Å, β = 98.39 °
C ×4 at 0.3478 0.5938 0.0615; neighbours 1 C at 1.35 Å, 2 S at 1.74–1.76 Å
C ×4 at 0.3555 0.4772 0.9669; neighbours 1 C at 1.35 Å, 2 S at 1.74–1.76 Å
C ×4 at 0.2127 0.3365 0.8183; neighbours 1 C at 1.36 Å, 2 S at 1.74–1.76 Å
C ×4 at 0.1340 0.3824 0.8562; neighbours 1 C at 1.36 Å, 2 S at 1.74–1.76 Å
C ×4 at 0.4707 0.4471 0.2500; neighbours 1 O at 1.21 Å, 2 S at 1.77 Å
C ×4 at 0.1272 0.1102 0.8875; neighbours 1 O at 1.20 Å, 2 S at 1.78 Å
S ×4 at 0.1585 0.6497 0.0635; neighbours 2 S at 2.05 Å
S ×4 at 0.2737 0.7312 0.0013; neighbours 1 C at 1.76 Å, 1 S at 2.05 Å
S ×4 at 0.4130 0.6051 0.2638; neighbours 2 C at 1.74–1.77 Å
S ×4 at 0.4312 0.3530 0.0568; neighbours 2 C at 1.74–1.78 Å
S ×4 at 0.2964 0.4443 0.7586; neighbours 2 C at 1.76 Å
S ×4 at 0.2307 0.1577 0.8252; neighbours 2 C at 1.74–1.78 Å
S ×4 at 0.0606 0.2582 0.9116; neighbours 2 C at 1.74–1.78 Å
S ×4 at 0.0964 0.5553 0.8407; neighbours 1 C at 1.76 Å, 1 S at 2.06 Å
O ×4 at 0.5307 0.4080 0.3575; neighbours 1 C at 1.21 Å
O ×4 at 0.1053 0.9925 0.9119; neighbours 1 C at 1.20 Å
Volume 141.3 Å³ per formula unit, formation energy -0.004 eV/atom

---

C4Sb2O
Space group P2_12_12_1 (No. 19), 28 atoms in the conventional cell
Cell: a = 5.260 Å, b = 6.766 Å, c = 17.778 Å
Sb ×4 at 0.8957 0.4138 0.8707; neighbours 1 O at 1.96 Å, 2 C at 2.08–2.10 Å
Sb ×4 at 0.8942 0.4305 0.1700; neighbours 1 O at 1.96 Å, 2 C at 2.10 Å
C ×4 at 0.7927 0.7095 0.8527; neighbours 1 C at 1.23 Å, 1 Sb at 2.10 Å
C ×4 at 0.7046 0.8752 0.8419; neighbours 1 C at 1.23 Å, 1 Sb at 2.11 Å
C ×4 at 0.8055 0.4279 0.9845; neighbours 1 C at 1.23 Å, 1 Sb at 2.08 Å
C ×4 at 0.8444 0.4302 0.0525; neighbours 1 C at 1.23 Å, 1 Sb at 2.10 Å
O ×4 at 0.5746 0.3229 0.8261; neighbours 2 Sb at 1.96 Å
Volume 158.2 Å³ per formula unit, formation energy 0.701 eV/atom

---

ScC3O6
Space group P2_1/c (No. 14), 40 atoms in the conventional cell
Cell: a = 10.876 Å, b = 5.709 Å, c = 9.347 Å, β = 113.63 °
Sc ×2 at 0.5000 0.5000 0.5000; neighbours 6 O at 2.06–2.11 Å
Sc ×2 at 0.0000 0.0000 0.5000; neighbours 6 O at 2.05–2.12 Å
C ×4 at 0.6181 0.4445 0.8820; neighbours 2 O at 1.25 Å, 1 C at 1.54 Å
C ×4 at 0.2913 0.1557 0.5428; neighbours 2 O at 1.25 Å, 1 C at 1.54 Å
C ×4 at 0.8997 0.3829 0.2543; neighbours 2 O at 1.23 Å
O ×4 at 0.5719 0.4276 0.7366; neighbours 1 C at 1.25 Å, 1 Sc at 2.07 Å
O ×4 at 0.3330 0.3060 0.4762; neighbours 1 C at 1.25 Å, 1 Sc at 2.06 Å
O ×4 at 0.5981 0.3053 0.9734; neighbours 1 C at 1.25 Å, 1 Sc at 2.11 Å
O ×4 at 0.1803 0.1649 0.5530; neighbours 1 C at 1.25 Å, 1 Sc at 2.05 Å
O ×4 at 0.8903 0.2884 0.3678; neighbours 1 C at 1.23 Å, 1 Sc at 2.12 Å
O ×4 at 0.9810 0.3510 0.1932; neighbours 1 C at 1.24 Å, 1 Sc at 2.08 Å
Volume 132.9 Å³ per formula unit, formation energy -1.707 eV/atom

---

Si4CO13
Space group P-1 (No. 2), 36 atoms in the conventional cell
Cell: a = 8.332 Å, b = 9.342 Å, c = 9.379 Å, α = 107.54 °, β = 101.57 °, γ = 116.13 °
Si ×2 at 0.4324 0.0822 0.6872; neighbours 4 O at 1.60–1.64 Å
Si ×2 at 0.2692 0.6255 0.0151; neighbours 4 O at 1.60–1.64 Å
Si ×2 at 0.3147 0.0688 0.3672; neighbours 4 O at 1.60–1.65 Å
Si ×2 at 0.0153 0.2576 0.9548; neighbours 4 O at 1.60–1.65 Å
C ×2 at 0.5910 0.8896 0.0260; neighbours 3 O at 1.19–1.34 Å
O ×2 at 0.3869 0.2681 0.3775; neighbours 1 O at 1.47 Å, 1 Si at 1.65 Å
O ×2 at 0.1136 0.1953 0.0748; neighbours 1 O at 1.50 Å, 1 Si at 1.65 Å
O ×2 at 0.6237 0.2809 0.7893; neighbours 2 Si at 1.62 Å
O ×2 at 0.4347 0.7233 0.9489; neighbours 1 C at 1.34 Å, 1 Si at 1.64 Å
O ×2 at 0.5013 0.0560 0.3674; neighbours 2 Si at 1.60 Å
O ×2 at 0.9027 0.3410 0.0328; neighbours 2 Si at 1.60 Å
O ×2 at 0.3245 0.0452 0.8124; neighbours 1 C at 1.34 Å, 1 Si at 1.64 Å
O ×2 at 0.6548 0.9731 0.9550; neighbours 1 C at 1.19 Å
O ×2 at 0.2867 0.0628 0.5325; neighbours 2 Si at 1.60–1.63 Å
O ×2 at 0.1874 0.4172 0.9381; neighbours 2 Si at 1.60–1.63 Å
O ×2 at 0.7742 0.7029 0.6510; neighbours 2 O at 1.33–1.47 Å
O ×2 at 0.7671 0.6435 0.7635; neighbours 2 O at 1.33–1.50 Å
O ×2 at 0.1148 0.9101 0.2192; neighbours 2 Si at 1.60 Å
Volume 287.9 Å³ per formula unit, formation energy -2.123 eV/atom